# Crystal structures (calculated, machine-learned potential, ±1.5 kcal/mol per atom)

### HoNpRu2
Space group Fm-3m (No. 225), 16 atoms in the conventional cell
Cell: a = 6.714 Å
Ho ×4 at 0.5000 0.5000 0.0000
Np ×4 at 0.0000 0.0000 0.5000
Ru ×8 at 0.2500 0.2500 0.7500
Volume 75.7 Å³ per formula unit, formation energy -27 kcal/mol
Same arrangement of atoms: SmEuRh2

### KI3F16
Space group P2_1/c (No. 14), 160 atoms in the conventional cell
Cell: a = 13.506 Å, b = 13.590 Å, c = 13.331 Å, β = 90.64 °
K ×4 at 0.2501 0.5421 0.9801
K ×4 at 0.2542 0.0138 0.9798
I ×4 at 0.9849 0.2948 0.5433
I ×4 at 0.0338 0.0426 0.7152
I ×4 at 0.7797 0.2315 0.7784
I ×4 at 0.7147 0.7913 0.7264
I ×4 at 0.4823 0.7133 0.5200
I ×4 at 0.5285 0.5409 0.7816
F ×4 at 0.0970 0.3793 0.5374
F ×4 at 0.0733 0.1882 0.5469
F ×4 at 0.8844 0.2076 0.4987
F ×4 at 0.9038 0.3981 0.4901
F ×4 at 0.0136 0.2859 0.4095
F ×4 at 0.9497 0.0190 0.6049
F ×4 at 0.9245 0.0250 0.7987
F ×4 at 0.1163 0.0155 0.8306
F ×4 at 0.1423 0.0114 0.6298
F ×4 at 0.0297 0.9074 0.7190
F ×4 at 0.7641 0.1185 0.6987
F ×4 at 0.7844 0.3099 0.6621
F ×4 at 0.7437 0.3476 0.8482
F ×4 at 0.7250 0.1560 0.8866
F ×4 at 0.6473 0.2379 0.7480
F ×4 at 0.7547 0.6947 0.6340
F ×4 at 0.7069 0.6925 0.8251
F ×4 at 0.7228 0.8859 0.8322
F ×4 at 0.7724 0.8854 0.6378
F ×4 at 0.8459 0.7791 0.7616
F ×4 at 0.3856 0.8109 0.4852
F ×4 at 0.5747 0.8165 0.5360
F ×4 at 0.5876 0.6248 0.5032
F ×4 at 0.4025 0.6165 0.4538
F ×4 at 0.5138 0.7379 0.3889
F ×4 at 0.4554 0.5320 0.6603
F ×4 at 0.6452 0.5159 0.7104
F ×4 at 0.5989 0.5027 0.9007
F ×4 at 0.4068 0.5146 0.8498
F ×4 at 0.5203 0.4070 0.7697
F ×4 at 0.9411 0.1989 0.6967
F ×4 at 0.5608 0.6943 0.6874
Volume 305.8 Å³ per formula unit, formation energy -795 kcal/mol

### KCaPrWO6
Space group F-43m (No. 216), 40 atoms in the conventional cell
Cell: a = 8.396 Å
K ×4 at 0.7500 0.7500 0.7500
Ca ×4 at 0.2500 0.2500 0.2500
Pr ×4 at 0.5000 0.5000 0.5000
W ×4 at 0.0000 0.0000 0.0000
O ×24 at 0.7724 0.0000 0.0000
Volume 148.0 Å³ per formula unit, formation energy -635 kcal/mol
Same arrangement of atoms: NaSrBiTiO6, CaInZrNbO6, BaSrYWO6, NaBaCeBiO6

### BeVFe2
Space group Fm-3m (No. 225), 16 atoms in the conventional cell
Cell: a = 5.508 Å
Be ×4 at 0.0000 0.5000 0.0000
V ×4 at 0.5000 0.5000 0.0000
Fe ×8 at 0.2500 0.7500 0.7500
Volume 41.8 Å³ per formula unit, formation energy -12 kcal/mol
Same arrangement of atoms: Ta2MoRu, MgRh2Ge, ScRu2Sb, TiMnIr2

### Rb6Ti2O7
Space group P-3 (No. 147), 30 atoms in the conventional cell
Cell: a = 9.629 Å, c = 9.946 Å
Rb ×6 at 0.3326 0.9725 0.8743
Rb ×6 at 0.3472 0.9575 0.3747
Ti ×2 at 0.3333 0.6667 0.6823
Ti ×2 at 0.3333 0.6667 0.0662
O ×6 at 0.1661 0.4793 0.1213
O ×6 at 0.1728 0.4743 0.6275
O ×2 at 0.3333 0.6667 0.8739
Volume 399.3 Å³ per formula unit, formation energy -810 kcal/mol
Same arrangement of atoms: Rb6Co2O7

### Si3O
Space group Cc (No. 9), 32 atoms in the conventional cell
Cell: a = 17.839 Å, b = 4.017 Å, c = 8.160 Å, β = 107.29 °
Si ×4 at 0.1905 0.1192 0.4453
Si ×4 at 0.3672 0.5090 0.8131
Si ×4 at 0.2933 0.5143 0.5148
Si ×4 at 0.0437 0.5056 0.6331
Si ×4 at 0.4419 0.0120 0.8833
Si ×4 at 0.1187 0.0040 0.6478
O ×4 at 0.2757 0.9165 0.5026
O ×4 at 0.0198 0.5415 0.8107
Volume 69.8 Å³ per formula unit, formation energy -68 kcal/mol